## Mixtures of solids and their lowest-energy products at 0 K (computed, machine-learned potential)

As2S3 + 2 Y = 2 As + Y2S3   -11.27 ± 0.2 eV
ZnTe + GeTe: no products of lower energy found
NdCl3 + TcCl4: no products of lower energy found
Rh2S3 + Tm2S3: no products of lower energy found
Tb2Te3 + Al2Te3: no products of lower energy found
Ce2Se3 + Cr: no products of lower energy found
IrS2 + MoS2: no products of lower energy found
5 As2Se3 + 6 Np = 10 As + 3 Np2Se5   -26.02 ± 1.2 eV

* * *

PbF2 + NdF3: no products of lower energy found
AcI3 + Al: no products of lower energy found
Pm2O3 + Rh2O3: no products of lower energy found
3 CuSe + PdSe = Cu3Se2 + PdSe2   −3 ± 6 kcal/mol
Tm2Te3 + W: no products of lower energy found
Y2Te3 + NiTe: no products of lower energy found
Hg2F2 + Pb = 2 Hg + PbF2   −44 ± 2 kcal/mol
Sb2O3 + Ac2O3: no products of lower energy found

* * *

ThO2 + Bi2O3: no products of lower energy found

AlF3 + Co: no products of lower energy found

ZnO + Rh: no products of lower energy found

EuSe + SiSe2: no products of lower energy found

2 Tc2O7 + 3 Ag = TcO2 + 3 AgTcO4
Formation energies (kcal/mol): Tc2O7 -253.2; Ag 0.0; TcO2 -107.2; AgTcO4 -151.7.
ΔE = 1×(-107.2) + 3×(-151.7) − 2×(-253.2) − 3×(0.0) ≈ -56 ± 10 kcal/mol

PtCl2 + RhCl3: no products of lower energy found

* * *

GeO2 + Pd: no products of lower energy found
PtI4 + 2 PI3 = 5 I2 + PtP2   -1.09 ± 0.3 eV
SiSe2 + Ag: no products of lower energy found
In2S3 + 3 Cd = 2 In + 3 CdS   -1.10 ± 0.3 eV